Crystal structures of MgZn6V12O24 (calculated, ±7 kcal/mol)

1) P1, 451.4 Å³ per formula unit, energy above the lowest 24.2 kcal/mol; a = 5.892 Å, b = 5.990 Å, c = 14.684 Å, α = 90.3 °, β = 90.0 °, γ = 119.4 °
   Mg: 6 O at 1.95–2.21 Å
   V: 4 to 6 O at 1.90–2.17 Å
   Zn: 4 to 6 O at 1.85–2.34 Å
   O: 0 to 2 Zn at 1.85–2.34 Å, 2 to 4 V at 1.90–2.17 Å, 0 to 1 Mg at 1.95–2.21 Å

2) P3, 451.1 Å³ per formula unit, energy above the lowest 29.5 kcal/mol; a = 5.891 Å, c = 15.010 Å
   Mg: 6 O at 2.05–2.10 Å
   V: 4 to 6 O at 1.89–2.15 Å, 0 to 2 V at 2.85 Å
   Zn: 4 to 6 O at 1.79–2.11 Å
   O: 0 to 2 Zn at 1.79–2.11 Å, 2 to 4 V at 1.89–2.15 Å, 0 to 1 Mg at 2.05–2.10 Å

3) Cm, 451.5 Å³ per formula unit, energy above the lowest 25.3 kcal/mol; a = 10.534 Å, b = 5.892 Å, c = 14.549 Å, β = 91.1 °
   Mg: 6 O at 2.02–2.11 Å
   V: 4 to 6 O at 1.90–2.16 Å
   Zn: 4 to 6 O at 1.81–2.20 Å
   O: 0 to 2 Zn at 1.81–2.20 Å, 2 to 4 V at 1.90–2.16 Å, 0 to 1 Mg at 2.02–2.11 Å

4) P3, 450.0 Å³ per formula unit, energy above the lowest 22.7 kcal/mol; a = 5.878 Å, c = 15.041 Å
   Mg: 6 O at 2.06–2.09 Å
   V: 4 to 6 O at 1.91–2.11 Å, 0 to 2 V at 2.87 Å
   Zn: 4 to 6 O at 1.80–2.14 Å
   O: 0 to 2 Zn at 1.80–2.14 Å, 0 to 1 Mg at 2.06–2.09 Å, 2 to 4 V at 1.91–2.11 Å

5) P1, 446.1 Å³ per formula unit, energy above the lowest 0.0 kcal/mol; a = 5.914 Å, b = 5.925 Å, c = 14.788 Å, α = 84.1 °, β = 90.0 °, γ = 60.1 °
   Mg: 6 O at 2.04–2.12 Å
   V: 6 O at 1.94–2.31 Å, 0 to 1 V at 2.70 Å, 0 to 1 Zn at 2.53 Å
   Zn: 3 to 6 O at 1.90–2.16 Å, 0 to 1 V at 2.53 Å
   O: 0 to 2 Zn at 1.90–2.16 Å, 0 to 1 Mg at 2.04–2.12 Å, 2 to 4 V at 1.94–2.31 Å

6) P1, 451.2 Å³ per formula unit, energy above the lowest 15.2 kcal/mol; a = 5.915 Å, b = 5.936 Å, c = 14.822 Å, α = 93.3 °, β = 90.3 °, γ = 119.7 °
   Mg: 6 O at 1.89–2.41 Å
   V: 6 O at 1.95–2.37 Å, 0 to 1 V at 2.71 Å
   Zn: 3 to 4 O at 1.84–2.02 Å
   O: 0 to 2 Zn at 1.84–2.02 Å, 2 to 4 V at 1.95–2.37 Å, 0 to 1 Mg at 1.89–2.41 Å

7) P1, 452.1 Å³ per formula unit, energy above the lowest 9.6 kcal/mol; a = 5.907 Å, b = 5.916 Å, c = 15.021 Å, α = 95.6 °, β = 90.0 °, γ = 119.9 °
   Mg: 6 O at 1.90–2.26 Å
   V: 6 O at 1.96–2.41 Å, 0 to 3 V at 2.78–2.87 Å
   Zn: 4 O at 1.83–2.04 Å
   O: 0 to 1 Mg at 1.90–2.26 Å, 1 Zn at 1.83–2.04 Å, 2 to 4 V at 1.96–2.41 Å

8) P1, 448.7 Å³ per formula unit, energy above the lowest 24.1 kcal/mol; a = 5.870 Å, b = 5.872 Å, c = 14.966 Å, α = 86.4 °, β = 86.4 °, γ = 60.7 °
   Mg: 6 O at 2.00–2.18 Å
   V: 6 O at 1.97–2.36 Å, 0 to 2 V at 2.51–2.87 Å
   Zn: 4 O at 1.81–2.16 Å
   O: 0 to 2 Zn at 1.81–2.16 Å, 2 to 4 V at 1.97–2.36 Å, 0 to 1 Mg at 2.00–2.18 Å

Crystal structures of MgZnBr4O7 (±7 meV/atom)

A) P1, 233.2 Å³ per formula unit, relative energy 0 meV/atom; a = 7.074 Å, b = 10.606 Å, c = 12.606 Å, α = 90.1 °, β = 90.1 °, γ = 99.6 °
   Mg: 6 O at 2.01–2.30 Å
   Zn: 4 O at 1.95–2.24 Å
   Br: 1 to 2 O at 1.67–1.92 Å, 0 to 1 Br at 2.71 Å
   O: 0 to 2 Br at 1.67–1.92 Å, 0 to 1 Mg at 2.01–2.30 Å, 0 to 1 Zn at 1.95–2.24 Å, 0 to 2 O at 1.29–1.43 Å
B) P2_1/c, 230.4 Å³ per formula unit, relative energy 8 meV/atom; a = 6.677 Å, b = 13.551 Å, c = 10.516 Å, β = 104.4 °
   Mg: 4 to 6 O at 1.99–2.19 Å, 0 to 2 Br at 2.80 Å
   Zn: 3 O at 1.94–2.05 Å, 1 Br at 2.36 Å
   Br: 0 to 2 O at 1.70–1.85 Å, 0 to 1 Zn at 2.36 Å, 0 to 1 Mg at 2.80 Å
   O: 0 to 1 Br at 1.70–1.85 Å, 0 to 1 Mg at 1.99–2.19 Å, 0 to 1 Zn at 1.94–2.05 Å, 0 to 2 O at 1.30–1.40 Å

Crystal structures of MgZnCo4S8

a) C2/m, 221.0 Å³ per formula unit, relative energy 125 meV/atom
   Mg: 6 S at 2.46–2.56 Å
   Zn: 6 S at 2.42–2.54 Å
   Co: 6 S at 2.31–2.33 Å
   Co: 6 S at 2.25–2.29 Å
   Co: 6 S at 2.28 Å
   S: 3 Co at 2.27–2.33 Å, 1 Zn at 2.42 Å
   S: 3 Co at 2.25–2.31 Å, 1 Zn at 2.54 Å, 1 Mg at 2.56 Å
   S: 3 Co at 2.28 Å, 1 Mg at 2.46 Å
b) R3m, 233.6 Å³ per formula unit, relative energy 122 meV/atom
   Mg: 4 S at 2.31–2.42 Å
   Zn: 6 S at 2.56–2.59 Å
   Co: 6 S at 2.23–2.28 Å
   Co: 6 S at 2.28–2.44 Å
   S: 3 Co at 2.28–2.44 Å, 1 Mg at 2.42 Å, 1 Zn at 2.56 Å
   S: 3 Co at 2.23–2.28 Å, 1 Zn at 2.59 Å
   S: 3 Co at 2.23 Å
   S: 3 Co at 2.28 Å, 1 Mg at 2.31 Å
c) C2/m, 223.9 Å³ per formula unit, relative energy 116 meV/atom
   Mg: 6 S at 2.49–2.60 Å
   Zn: 6 S at 2.44–2.58 Å
   Co: 6 S at 2.24–2.27 Å
   Co: 6 S at 2.28 Å
   Co: 6 S at 2.30–2.32 Å
   S: 3 Co at 2.24–2.30 Å, 1 Zn at 2.58 Å, 1 Mg at 2.60 Å
   S: 3 Co at 2.26–2.32 Å, 1 Zn at 2.44 Å
   S: 3 Co at 2.27 Å, 1 Mg at 2.49 Å
d) F-43m, 225.2 Å³ per formula unit, relative energy 0 meV/atom
   Mg: 4 S at 2.38 Å
   Zn: 4 S at 2.34 Å
   Co: 6 S at 2.26–2.28 Å
   S: 3 Co at 2.26 Å, 1 Mg at 2.38 Å
   S: 3 Co at 2.28 Å, 1 Zn at 2.34 Å

Crystal structures of MgZnCu2SnS4

A) C2, 173.4 Å³ per formula unit, relative energy 57 meV/atom; a = 7.752 Å, b = 9.358 Å, c = 5.904 Å, β = 125.9 °
   Mg: 4 S at 2.54–2.59 Å
   Zn: 4 S at 2.37–2.41 Å
   Cu: 2 to 4 S at 2.19–2.33 Å
   Sn: 4 S at 2.66–2.80 Å
   S: 1 to 2 Cu at 2.19–2.33 Å, 1 Zn at 2.37–2.41 Å, 1 Mg at 2.54–2.59 Å, 1 Sn at 2.66–2.80 Å
B) P1, 171.8 Å³ per formula unit, relative energy 0 meV/atom; a = 5.805 Å, b = 5.872 Å, c = 6.226 Å, α = 112.4 °, β = 113.8 °, γ = 95.3 °
   Mg: 4 S at 2.46–2.58 Å
   Zn: 4 S at 2.33–2.45 Å
   Cu: 3 to 4 S at 2.27–2.61 Å
   Sn: 6 S at 2.66–3.23 Å
   S: 1 to 2 Cu at 2.27–2.61 Å, 1 Zn at 2.33–2.45 Å, 1 Mg at 2.46–2.58 Å, 1 to 2 Sn at 2.66–3.23 Å
C) Cm, 184.5 Å³ per formula unit, relative energy 29 meV/atom; a = 9.670 Å, b = 7.604 Å, c = 6.735 Å, β = 131.8 °
   Mg: 4 S at 2.43–2.53 Å
   Zn: 4 S at 2.31–2.42 Å
   Cu: 3 S at 2.24–2.32 Å
   Sn: 4 S at 2.61–3.25 Å
   S: 1 to 2 Cu at 2.24–2.32 Å, 1 Zn at 2.31–2.42 Å, 1 Mg at 2.43–2.53 Å, 1 Sn at 2.61–3.25 Å

Crystal structures of MgZnFe4O8

1) Cm, 171.1 Å³ per formula unit, energy above the lowest 257 meV/atom
   Mg: 4 O at 1.88–2.01 Å
   Zn: 5 O at 2.02–2.15 Å
   Fe: 5 to 6 O at 1.81–2.42 Å
   O: 0 to 2 Mg at 1.88–2.01 Å, 2 to 4 Fe at 1.81–2.42 Å, 0 to 2 Zn at 2.02–2.15 Å

2) R3m, 146.5 Å³ per formula unit, energy above the lowest 0 meV/atom
   Mg: 6 O at 2.04–2.07 Å
   Zn: 4 O at 1.95–1.98 Å
   Fe: 4 to 6 O at 1.90–2.07 Å
   O: 0 to 1 Zn at 1.95–1.98 Å, 2 to 4 Fe at 1.90–2.07 Å, 0 to 1 Mg at 2.04–2.07 Å

3) Cm, 163.0 Å³ per formula unit, energy above the lowest 223 meV/atom
   Mg: 6 O at 2.01–2.09 Å
   Zn: 5 O at 2.01–2.11 Å
   Fe: 5 to 6 O at 1.83–2.35 Å
   O: 2 to 3 Fe at 1.83–2.35 Å, 0 to 2 Mg at 2.01–2.09 Å, 0 to 2 Zn at 2.01–2.11 Å

4) Cm, 158.1 Å³ per formula unit, energy above the lowest 127 meV/atom
   Mg: 5 O at 2.02–2.08 Å
   Zn: 5 O at 2.03–2.10 Å
   Fe: 5 to 6 O at 1.86–2.16 Å
   O: 2 to 3 Fe at 1.86–2.16 Å, 0 to 2 Mg at 2.02–2.08 Å, 0 to 2 Zn at 2.03–2.10 Å

Crystal structures of MgZnLa2MoO6 (±1.7 kcal/mol)

a) P1, 154.5 Å³ per formula unit, energy above the lowest 6.0 kcal/mol
   La: 6 to 7 O at 2.38–3.34 Å
   Mg: 5 O at 1.99–2.11 Å
   Zn: 5 O at 2.00–2.18 Å
   Mo: 6 O at 2.10–2.28 Å
   O: 0 to 1 Zn at 2.00–2.18 Å, 0 to 1 Mg at 1.99–2.11 Å, 1 Mo at 2.10–2.28 Å, 2 to 3 La at 2.38–3.34 Å
b) P1, 140.1 Å³ per formula unit, energy above the lowest 0.0 kcal/mol
   La: 8 O at 2.37–3.22 Å
   Mg: 5 O at 1.98–2.15 Å
   Zn: 5 O at 1.98–2.25 Å
   Mo: 6 O at 2.14–2.28 Å
   O: 0 to 1 Mg at 1.98–2.15 Å, 1 Mo at 2.14–2.28 Å, 2 to 3 La at 2.37–3.22 Å, 0 to 1 Zn at 1.98–2.25 Å
c) P1, 161.7 Å³ per formula unit, energy above the lowest 42.8 kcal/mol
   La: 6 O at 2.34–2.65 Å
   Mg: 3 O at 1.96 Å
   Zn: 3 O at 2.04 Å
   Mo: 6 O at 2.12–2.16 Å
   O: 0 to 1 Zn at 2.04 Å, 1 Mo at 2.12–2.16 Å, 2 La at 2.34–2.65 Å, 0 to 1 Mg at 1.96 Å